Crystal structure (computed, ±3 kJ/mol per atom)

Fe6O7F5
Space group C2 (No. 5), 36 atoms in the conventional cell
Cell: a = 6.750 Å, b = 6.347 Å, c = 8.908 Å, β = 90.27 °
Fe ×4 at 0.4894 0.5055 0.1726
Fe ×2 at 0.0000 0.9731 0.5000
Fe ×4 at 0.0344 0.5103 0.3247
Fe ×2 at 0.0000 0.5022 0.0000
O ×4 at 0.6852 0.4992 0.6656
O ×4 at 0.0057 0.6985 0.1546
O ×2 at 0.0000 0.6822 0.5000
O ×4 at 0.0046 0.3096 0.1564
F ×4 at 0.7030 0.4974 0.3321
F ×4 at 0.6915 0.5041 0.0031
F ×2 at 0.0000 0.2933 0.5000
Volume 190.8 Å³ per formula unit, formation energy -3363 kJ/mol

Polymorphs of Fe3OF7 (±7 kJ/mol)

a) Cc, 144.3 Å³ per formula unit, relative energy 1.4 kJ/mol
   Fe: 1 O at 1.89–1.96 Å, 5 F at 1.90–2.12 Å
   O: 3 Fe at 1.89–1.96 Å
   F: 2 to 3 Fe at 1.90–2.12 Å
b) R3m, 138.1 Å³ per formula unit, relative energy 0.0 kJ/mol
   Fe: 1 O at 1.91 Å, 5 F at 1.93–2.10 Å
   O: 3 Fe at 1.91 Å
   F: 2 to 3 Fe at 1.93–2.10 Å

Lowest-energy products of mixtures of solids, 0 K

FeF3 + AuF3: no products of lower energy found

CoBr2 + 2 K = Co + 2 KBr
Formation energies (kcal/mol): CoBr2 -48.4; K 0.0; Co 0.0; KBr -92.5.
ΔE = 1×(0.0) + 2×(-92.5) − 1×(-48.4) − 2×(0.0) ≈ -137 ± 2 kcal/mol

3 PtF4 + 4 Ir = 3 Pt + 4 IrF3
Formation energies (kcal/mol): PtF4 -144.51; Ir 0.00; Pt 0.00; IrF3 -129.98.
ΔE = 3×(0.00) + 4×(-129.98) − 3×(-144.51) − 4×(0.00) ≈ -86 ± 9 kcal/mol

MnO + Nd2O3: no products of lower energy found

Bond lengths by coordination number

bond,neighbours,"average length, median (Å)","average length, middle 80% (Å)",crystals,example
Fe–F,6,1.95,1.92–2.07,431,Fe4OF7
Ru–F,6,1.99,1.85–2.01,49,Rb2KRuF6
Os–F,6,1.89,1.83–2.03,8,K3OsF6